Crystal structure (calculated, from a machine-learned potential, ±5 kJ/mol per atom)

### Eu2HgSb
Space group Fm-3m (No. 225), 16 atoms in the conventional cell
Cell: a = 7.800 Å
Eu ×8 at 0.2500 0.2500 0.7500; neighbours 4 Hg at 3.38 Å, 4 Sb at 3.38 Å, 6 Eu at 3.90 Å
Hg ×4 at 0.0000 0.0000 0.0000; neighbours 8 Eu at 3.38 Å
Sb ×4 at 0.0000 0.0000 0.5000; neighbours 8 Eu at 3.38 Å
Volume 118.6 Å³ per formula unit, formation energy -361 kJ/mol
Same arrangement of atoms: Sc2ZnIn, Pm2CdSi, LiZnCd2